Crystal structures (computed, machine-learned potential, ±5 kJ/mol per atom)

Dy5Ni2In4
Space group Pbam (No. 55), 22 atoms in the conventional cell
Cell: a = 7.891 Å, b = 17.784 Å, c = 3.545 Å
Dy ×4 at 0.8791 0.0856 0.5000; neighbours 2 Ni at 2.75 Å, 6 In at 3.14–3.36 Å, 6 Dy at 3.36–3.82 Å
Dy ×4 at 0.2538 0.2220 0.5000; neighbours 4 Ni at 2.86–2.89 Å, 6 In at 3.21–3.29 Å, 7 Dy at 3.54–4.40 Å
Dy ×2 at 0.0000 0.5000 0.5000; neighbours 8 In at 3.18–3.28 Å, 6 Dy at 3.36–4.40 Å
In ×4 at 0.2940 0.5706 0.0000; neighbours 1 Ni at 2.87 Å, 8 Dy at 3.14–3.36 Å, 3 In at 3.20–3.54 Å
In ×4 at 0.4321 0.8481 0.0000; neighbours 2 Ni at 2.80–3.31 Å, 3 In at 3.20–3.54 Å, 8 Dy at 3.21–3.29 Å
Ni ×4 at 0.4760 0.3042 0.0000; neighbours 6 Dy at 2.75–2.89 Å, 3 In at 2.80–3.31 Å
Volume 248.7 Å³ per formula unit, formation energy -669 kJ/mol

Na2MgH20B4N4
Space group I4_1/a (No. 88), 124 atoms in the conventional cell, origin choice 2
Cell: a = 9.335 Å, c = 12.241 Å
Na ×8 at 0.2500 0.2500 0.2500; neighbours 6 H at 2.29–2.40 Å
Mg ×4 at 0.5000 0.7500 0.1250; neighbours 4 N at 2.07 Å
B ×16 at 0.2451 0.7072 0.9777; neighbours 3 H at 1.22 Å, 1 N at 1.57 Å
H ×16 at 0.6589 0.2424 0.5484; neighbours 1 B at 1.23 Å
H ×16 at 0.7938 0.3153 0.4353; neighbours 1 B at 1.22 Å, 1 Na at 2.38 Å
H ×16 at 0.1805 0.6380 0.9077; neighbours 1 B at 1.23 Å, 2 Na at 2.29–2.40 Å
H ×16 at 0.3373 0.5308 0.0666; neighbours 1 N at 1.02 Å
H ×16 at 0.4323 0.5826 0.9642; neighbours 1 N at 1.02 Å
N ×16 at 0.3727 0.6201 0.0275; neighbours 2 H at 1.02 Å, 1 B at 1.57 Å, 1 Mg at 2.07 Å
Volume 266.7 Å³ per formula unit, formation energy -1216 kJ/mol


### Mg2CuTaO6
Space group P2_1/m (No. 11), 20 atoms in the conventional cell
Cell: a = 5.055 Å, b = 7.493 Å, c = 5.291 Å, β = 90.40 °
Mg ×2 at 0.9838 0.7500 0.9534
Mg ×2 at 0.5153 0.7500 0.4275
Ta ×2 at 0.0000 0.0000 0.5000
Cu ×2 at 0.5000 0.0000 0.0000
O ×4 at 0.1825 0.4301 0.8099
O ×4 at 0.6841 0.5684 0.6864
O ×2 at 0.8671 0.2500 0.4380
O ×2 at 0.3642 0.7500 0.0692
Volume 100.2 Å³ per formula unit, formation energy -2268 kJ/mol

### YMo3Se2ClO8
Space group P1 (No. 1), 30 atoms in the conventional cell
Cell: a = 5.958 Å, b = 7.255 Å, c = 10.903 Å, α = 85.02 °, β = 87.17 °, γ = 84.35 °
Y ×1 at 0.2724 0.7841 0.7639
Y ×1 at 0.7351 0.2233 0.2456
Mo ×1 at 0.5216 0.0194 0.9964
Mo ×1 at 0.4453 0.9329 0.4566
Mo ×1 at 0.9492 0.0137 0.9962
Mo ×1 at 0.6990 0.7543 0.2951
Mo ×1 at 0.2543 0.2605 0.7335
Mo ×1 at 0.0790 0.9707 0.4871
Se ×1 at 0.7809 0.6127 0.9115
Se ×1 at 0.2035 0.4029 0.0897
Se ×1 at 0.8016 0.5996 0.5992
Se ×1 at 0.2302 0.3861 0.4069
Cl ×1 at 0.2396 0.8583 0.1334
Cl ×1 at 0.7354 0.1731 0.8284
O ×1 at 0.2373 0.0731 0.8825
O ×1 at 0.3006 0.4840 0.7867
O ×1 at 0.8330 0.5859 0.4462
O ×1 at 0.5467 0.7842 0.8977
O ×1 at 0.4574 0.2136 0.3937
O ×1 at 0.0282 0.2361 0.3921
O ×1 at 0.7242 0.9359 0.1377
O ×1 at 0.9857 0.7768 0.9035
O ×1 at 0.9833 0.7635 0.6217
O ×1 at 0.9876 0.2456 0.0925
O ×1 at 0.2570 0.0436 0.6313
O ×1 at 0.8577 0.9361 0.3592
O ×1 at 0.4513 0.2448 0.1055
O ×1 at 0.5485 0.7365 0.6023
O ×1 at 0.6280 0.5377 0.2466
O ×1 at 0.2265 0.4108 0.5573
Volume 233.4 Å³ per formula unit, formation energy -2144 kJ/mol

### Yb2AuSb
Space group Fm-3m (No. 225), 16 atoms in the conventional cell
Cell: a = 7.411 Å
Yb ×8 at 0.7500 0.7500 0.7500
Sb ×4 at 0.0000 0.0000 0.5000
Au ×4 at 0.0000 0.0000 0.0000
Volume 101.8 Å³ per formula unit, formation energy -354 kJ/mol